## Crystal structures (calculated, from a machine-learned potential, ±0.07 eV per atom)

YLuZn2
Space group Fm-3m (No. 225), 16 atoms in the conventional cell
Cell: a = 7.038 Å
Y ×4 at 0.5000 0.5000 0.5000
Lu ×4 at 0.0000 0.0000 0.0000
Zn ×8 at 0.7500 0.2500 0.2500
Volume 87.2 Å³ per formula unit, formation energy -1.41 eV per formula unit

TaUN2
Space group Pnma (No. 62), 16 atoms in the conventional cell
Cell: a = 5.661 Å, b = 3.235 Å, c = 10.922 Å
U ×4 at 0.5794 0.2500 0.8566
Ta ×4 at 0.9252 0.2500 0.1010
N ×4 at 0.6651 0.2500 0.2464
N ×4 at 0.7601 0.2500 0.5043
Volume 50.0 Å³ per formula unit, formation energy -5.72 eV per formula unit

Fe35O36
Space group P1 (No. 1), 71 atoms in the conventional cell
Cell: a = 9.102 Å, b = 9.584 Å, c = 9.587 Å, α = 101.47 °, β = 108.28 °, γ = 108.47 °
Fe: neighbours 6 O at 2.00–2.31 Å
O: neighbours 5 to 6 Fe at 2.00–2.31 Å
Volume 710.8 Å³ per formula unit, formation energy -98.54 eV per formula unit

Li5Cu5Sn2O12
Space group C2 (No. 5), 48 atoms in the conventional cell
Cell: a = 5.477 Å, b = 8.576 Å, c = 9.801 Å, β = 93.14 °
Li ×4 at 0.7580 0.0738 0.2518
Li ×4 at 0.7657 0.9180 0.7547
Li ×2 at 0.5000 0.5935 0.0000
Cu ×2 at 0.5000 0.4138 0.5000
Cu ×4 at 0.2584 0.7468 0.7514
Cu ×2 at 0.5000 0.0832 0.5000
Cu ×2 at 0.5000 0.9196 0.0000
Sn ×2 at 0.5000 0.2592 0.0000
Sn ×2 at 0.5000 0.7497 0.5000
O ×4 at 0.1160 0.9057 0.8594
O ×4 at 0.6547 0.2482 0.3964
O ×4 at 0.6182 0.0801 0.8828
O ×4 at 0.6161 0.9158 0.3733
O ×4 at 0.6478 0.7661 0.8979
O ×4 at 0.1105 0.0860 0.3682
Volume 229.9 Å³ per formula unit, formation energy -35.98 eV per formula unit

BiClF8
Space group P-1 (No. 2), 20 atoms in the conventional cell
Cell: a = 5.103 Å, b = 5.638 Å, c = 10.574 Å, α = 91.22 °, β = 95.18 °, γ = 92.49 °
Bi ×1 at 0.0000 0.0000 0.5000
Bi ×1 at 0.0000 0.0000 0.0000
Cl ×2 at 0.4260 0.4023 0.7519
F ×2 at 0.8285 0.1704 0.3579
F ×2 at 0.7119 0.0665 0.6046
F ×2 at 0.4114 0.5362 0.1179
F ×2 at 0.3831 0.4612 0.3321
F ×2 at 0.8855 0.2844 0.0854
F ×2 at 0.3384 0.0330 0.1046
F ×2 at 0.8639 0.7913 0.1348
F ×2 at 0.8111 0.6936 0.4334
Volume 151.3 Å³ per formula unit, formation energy -13.02 eV per formula unit

La3NbSe2O4F2
Space group Pnma (No. 62), 48 atoms in the conventional cell
Cell: a = 11.267 Å, b = 3.988 Å, c = 18.017 Å
La ×4 at 0.2056 0.7500 0.0317
La ×4 at 0.9960 0.7500 0.6066
La ×4 at 0.5659 0.2500 0.6987
Nb ×4 at 0.1925 0.2500 0.1948
Se ×4 at 0.2840 0.2500 0.9081
Se ×4 at 0.4925 0.7500 0.5796
O ×4 at 0.3296 0.2500 0.6790
O ×4 at 0.4470 0.7500 0.7547
O ×4 at 0.6865 0.7500 0.7394
O ×4 at 0.7173 0.7500 0.9002
F ×4 at 0.9311 0.7500 0.4733
F ×4 at 0.5628 0.2500 0.8314
Volume 202.4 Å³ per formula unit, formation energy -40.56 eV per formula unit